Crystal structures (computed, ±1.2 kcal/mol per atom)

### Rh18Zn10B8Si
Space group P4/mbm (No. 127), 74 atoms in the conventional cell
Cell: a = 17.633 Å, c = 2.846 Å
Zn ×4 at 0.5504 0.0504 0.0000; neighbours 4 Zn at 2.51–2.98 Å, 2 B at 2.56 Å, 8 Rh at 2.60–2.79 Å
Zn ×8 at 0.0319 0.1911 0.0000; neighbours 10 Rh at 2.67–2.88 Å, 2 Zn at 2.85 Å
Zn ×4 at 0.2097 0.7097 0.0000; neighbours 8 Rh at 2.67–2.72 Å, 3 Zn at 2.85–3.01 Å
Zn ×4 at 0.6697 0.1697 0.0000; neighbours 8 Rh at 2.56 Å, 4 Zn at 2.85–3.01 Å
Si ×2 at 0.0000 0.0000 0.0000; neighbours 8 Rh at 2.48 Å
B ×8 at 0.3346 0.0385 0.0000; neighbours 6 Rh at 2.10–2.18 Å, 1 Zn at 2.56 Å
B ×8 at 0.1672 0.1235 0.0000; neighbours 6 Rh at 2.09–2.19 Å
Rh ×8 at 0.2545 0.0868 0.5000; neighbours 4 B at 2.18–2.19 Å, 4 Zn at 2.67–2.77 Å, 6 Rh at 2.70–2.88 Å
Rh ×8 at 0.0488 0.3260 0.5000; neighbours 2 B at 2.10 Å, 6 Zn at 2.57–2.79 Å, 6 Rh at 2.70–3.12 Å
Rh ×8 at 0.1588 0.2100 0.5000; neighbours 2 B at 2.09 Å, 6 Zn at 2.56–2.72 Å, 6 Rh at 2.75–3.27 Å
Rh ×8 at 0.0957 0.0640 0.5000; neighbours 2 B at 2.17 Å, 2 Si at 2.48 Å, 4 Zn at 2.78–2.88 Å, 6 Rh at 2.80–2.87 Å
Rh ×4 at 0.0822 0.5822 0.5000; neighbours 4 B at 2.18 Å, 4 Zn at 2.79 Å, 6 Rh at 2.82–2.88 Å
Volume 442.4 Å³ per formula unit, formation energy -414 kcal/mol

### Na2Zn2S3
Space group P4_32_12 (No. 96), 28 atoms in the conventional cell
Cell: a = 6.999 Å, c = 11.495 Å
Na ×8 at 0.4424 0.8250 0.4383; neighbours 6 S at 2.73–3.51 Å
Zn ×8 at 0.6949 0.4709 0.1352; neighbours 4 S at 2.27–2.41 Å
S ×8 at 0.0759 0.7702 0.5797; neighbours 3 Zn at 2.37–2.41 Å, 4 Na at 2.90–3.06 Å
S ×4 at 0.2070 0.7930 0.2500; neighbours 2 Zn at 2.27 Å, 4 Na at 2.73–3.51 Å
Volume 140.8 Å³ per formula unit, formation energy -180 kcal/mol

### Rb3Li2AlMo4O16
Space group I-42d (No. 122), 104 atoms in the conventional cell
Cell: a = 11.736 Å, c = 11.724 Å
Rb ×8 at 0.8643 0.7500 0.1250; neighbours 12 O at 2.97–3.27 Å
Rb ×4 at 0.0000 0.0000 0.5000; neighbours 12 O at 2.99–3.25 Å
Li ×8 at 0.3752 0.7500 0.1250; neighbours 4 O at 1.91 Å
Al ×4 at 0.0000 0.0000 0.0000; neighbours 4 O at 1.75 Å
Mo ×16 at 0.1418 0.6036 0.0208; neighbours 4 O at 1.72–1.86 Å
O ×16 at 0.4687 0.6455 0.2075; neighbours 1 Mo at 1.75 Å, 1 Li at 1.91 Å, 2 Rb at 2.99–3.23 Å
O ×16 at 0.2782 0.6634 0.0267; neighbours 1 Mo at 1.75 Å, 1 Li at 1.91 Å, 2 Rb at 2.97–3.25 Å
O ×16 at 0.4397 0.8083 0.4359; neighbours 1 Mo at 1.72 Å, 3 Rb at 3.09–3.27 Å
O ×16 at 0.0738 0.5963 0.1635; neighbours 1 Al at 1.75 Å, 1 Mo at 1.86 Å, 2 Rb at 3.08–3.26 Å
Volume 403.7 Å³ per formula unit, formation energy -1387 kcal/mol

### MgLa2BiO6
Space group R-3 (No. 148), 30 atoms in the conventional cell
Cell: a = 5.890 Å, c = 13.823 Å
La ×6 at 0.6667 0.3333 0.0733; neighbours 9 O at 2.37–3.10 Å
Mg ×3 at 0.6667 0.3333 0.8333; neighbours 6 O at 2.07 Å
Bi ×3 at 0.6667 0.3333 0.3333; neighbours 6 O at 2.20 Å
O ×18 at 0.9811 0.5897 0.7485; neighbours 1 Mg at 2.07 Å, 1 Bi at 2.20 Å, 3 La at 2.37–3.10 Å
Volume 138.4 Å³ per formula unit, formation energy -621 kcal/mol

### SrAu2Sn2
Space group P4/nmm (No. 129), 10 atoms in the conventional cell, origin choice 2
Cell: a = 4.631 Å, c = 11.253 Å
Sr ×2 at 0.7500 0.7500 0.2603; neighbours 9 Sn at 3.51–4.14 Å, 8 Au at 3.55 Å, 4 Sr at 4.63 Å
Sn ×2 at 0.7500 0.2500 0.0000; neighbours 4 Au at 2.78 Å, 4 Sn at 3.27 Å, 4 Sr at 3.73 Å
Sn ×2 at 0.7500 0.7500 0.6283; neighbours 5 Au at 2.65–2.73 Å, 5 Sr at 3.51–4.14 Å
Au ×2 at 0.7500 0.2500 0.5000; neighbours 4 Sn at 2.73 Å, 4 Au at 3.27 Å, 4 Sr at 3.55 Å
Au ×2 at 0.7500 0.7500 0.8634; neighbours 5 Sn at 2.65–2.78 Å, 4 Sr at 3.56 Å
Volume 120.6 Å³ per formula unit, formation energy -64 kcal/mol

### Pd13Pb9
Space group C2/c (No. 15), 88 atoms in the conventional cell
Cell: a = 15.491 Å, b = 8.979 Å, c = 13.824 Å, β = 124.00 °
Pd ×8 at 0.8777 0.3783 0.4990; neighbours 6 Pb at 2.78–2.86 Å, 6 Pd at 2.88–3.05 Å
Pd ×8 at 0.6193 0.3634 0.9943; neighbours 7 Pb at 2.80–3.47 Å, 6 Pd at 2.84–3.03 Å
Pd ×8 at 0.0261 0.3661 0.1391; neighbours 6 Pb at 2.69–2.91 Å, 5 Pd at 2.84–3.05 Å
Pd ×8 at 0.2796 0.6209 0.1294; neighbours 6 Pb at 2.69–2.93 Å, 5 Pd at 2.90–3.03 Å
Pd ×8 at 0.0157 0.1158 0.6226; neighbours 6 Pb at 2.69–2.92 Å, 5 Pd at 2.89–3.04 Å
Pd ×8 at 0.7512 0.1297 0.7520; neighbours 6 Pb at 2.77–3.06 Å, 6 Pd at 2.88–3.01 Å
Pd ×4 at 0.5000 0.8787 0.7500; neighbours 6 Pb at 2.78–3.01 Å, 6 Pd at 2.88–3.04 Å
Pb ×8 at 0.3337 0.0857 0.6149; neighbours 9 Pd at 2.78–3.20 Å, 1 Pb at 3.41 Å
Pb ×8 at 0.3683 0.6203 0.3801; neighbours 9 Pd at 2.79–3.28 Å, 1 Pb at 3.39 Å
Pb ×8 at 0.0993 0.3745 0.6151; neighbours 10 Pd at 2.69–3.06 Å, 1 Pb at 3.62 Å
Pb ×8 at 0.3407 0.3280 0.1276; neighbours 8 Pd at 2.77–3.47 Å, 3 Pb at 3.35–3.62 Å
Pb ×4 at 0.5000 0.3780 0.7500; neighbours 8 Pd at 2.80–2.86 Å, 6 Pb at 3.35–3.41 Å
Volume 398.5 Å³ per formula unit, formation energy -180 kcal/mol


Crystal structure (±0.07 eV per atom)

PuH24C8N2Cl4O2
Space group P4_2/mnm (No. 136), 82 atoms in the conventional cell
Cell: a = 8.996 Å, c = 11.229 Å
Pu ×2 at 0.0000 0.0000 0.5000; neighbours 2 O at 1.76 Å, 4 Cl at 2.63–2.66 Å
H ×16 at 0.9798 0.6656 0.1190; neighbours 1 C at 1.09 Å
H ×16 at 0.1139 0.7022 0.2316; neighbours 1 C at 1.09 Å
H ×16 at 0.1533 0.5668 0.1194; neighbours 1 C at 1.09 Å
C ×16 at 0.0672 0.6175 0.1737; neighbours 3 H at 1.09 Å, 1 N at 1.49 Å
N ×4 at 0.0000 0.5000 0.2500; neighbours 4 C at 1.49 Å
Cl ×4 at 0.0000 0.0000 0.2661; neighbours 1 Pu at 2.63 Å
Cl ×4 at 0.2095 0.7905 0.5000; neighbours 1 Pu at 2.66 Å
O ×4 at 0.8618 0.8618 0.5000; neighbours 1 Pu at 1.76 Å
Volume 454.4 Å³ per formula unit, formation energy −21.02 eV per formula unit
Same arrangement of atoms: UH24C8N2Cl4O2